## Coordination of Kr by F alone, 20 crystal sites (calculated, from a machine-learned potential)

neighbours	share
2	100%


## Coordination of La by Cl alone, 107 crystal sites

| neighbours | share |
| --- | --- |
| 8 | 34% |
| 6 | 27% |
| 7 | 20% |
| 9 | 13% |
| 11 | 3% |
| other | 4% |